Crystal structures of Mg6CoB (calculated, ±5 kJ/mol)

a) Pm, 145.2 Å³ per formula unit, relative energy 67.6 kJ/mol
   Mg: 8 to 12 Mg at 2.91–3.49 Å, 0 to 2 B at 2.38–2.66 Å, 0 to 2 Co at 2.56–2.97 Å
   Co: 1 B at 1.93 Å, 8 Mg at 2.56–2.97 Å, 2 Co at 3.12 Å
   B: 1 Co at 1.93 Å, 6 to 7 Mg at 2.38–2.66 Å
b) Amm2, 150.6 Å³ per formula unit, relative energy 0.0 kJ/mol
   Mg: 0 to 2 B at 2.50–2.55 Å, 0 to 2 Co at 2.67–2.91 Å, 9 to 10 Mg at 2.97–3.51 Å
   Co: 2 B at 1.89 Å, 8 Mg at 2.67–2.91 Å, 2 Co at 3.21 Å
   B: 2 Co at 1.89 Å, 6 Mg at 2.50–2.55 Å


Crystal structures of Mg6CoBi (±7 meV/atom)

1) Amm2, 168.1 Å³ per formula unit, relative energy 12 meV/atom
   Mg: 8 Mg at 3.04–3.27 Å, 2 Co at 3.07–3.15 Å, 2 Bi at 3.11 Å
   Mg: 8 Mg at 2.90–3.52 Å, 2 Co at 2.97 Å, 2 Bi at 3.13 Å
   Mg: 10 Mg at 2.95–3.28 Å, 2 Co at 3.01 Å
   Mg: 10 Mg at 3.00–3.23 Å, 2 Bi at 3.09 Å
   Co: 10 Mg at 2.97–3.15 Å, 2 Bi at 3.21 Å
   Bi: 10 Mg at 3.09–3.13 Å, 2 Co at 3.21 Å

2) Amm2, 169.8 Å³ per formula unit, relative energy 0 meV/atom
   Mg: 1 Co at 2.69 Å, 8 Mg at 2.98–3.27 Å, 2 Bi at 3.12 Å
   Mg: 10 Mg at 3.06–3.22 Å, 2 Co at 3.16 Å
   Mg: 2 Co at 2.88 Å, 8 Mg at 2.94–3.31 Å, 2 Bi at 3.05–3.32 Å
   Mg: 10 Mg at 3.04–3.23 Å, 2 Bi at 3.13 Å
   Co: 8 Mg at 2.69–3.16 Å, 2 Bi at 3.34 Å
   Bi: 10 Mg at 3.05–3.32 Å, 2 Co at 3.34 Å